Relaxed crystal structures (computed, ±5 kJ/mol per atom)

MgV8O8F8
Space group P-1 (No. 2), 25 atoms in the conventional cell
Cell: a = 4.755 Å, b = 5.580 Å, c = 10.231 Å, α = 95.98 °, β = 90.43 °, γ = 90.00 °
Mg ×1 at 0.5000 0.0000 0.0000
V ×2 at 0.9759 0.8949 0.1522
V ×2 at 0.0154 0.3655 0.6039
V ×2 at 0.4871 0.4220 0.1253
V ×2 at 0.5216 0.8737 0.6381
O ×2 at 0.3270 0.0874 0.1842
O ×2 at 0.3155 0.2951 0.9454
O ×2 at 0.1878 0.0812 0.6841
O ×2 at 0.1931 0.3442 0.4384
F ×2 at 0.3208 0.8439 0.4526
F ×2 at 0.3201 0.5776 0.6931
F ×2 at 0.1720 0.8174 0.9445
F ×2 at 0.1614 0.6053 0.2125
Volume 270.0 Å³ per formula unit, formation energy -6547 kJ/mol

Tm2CoCu
Space group Fm-3m (No. 225), 16 atoms in the conventional cell
Cell: a = 6.682 Å
Tm ×8 at 0.2500 0.2500 0.7500
Co ×4 at 0.0000 0.0000 0.0000
Cu ×4 at 0.5000 0.5000 0.5000
Volume 74.6 Å³ per formula unit, formation energy -93 kJ/mol

Sn3H2O4
Space group P-42_1c (No. 114), 36 atoms in the conventional cell
Cell: a = 7.849 Å, c = 9.030 Å
Sn ×8 at 0.2949 0.1211 0.5027
Sn ×4 at 0.0000 0.0000 0.7771
H ×8 at 0.1581 0.3270 0.7368
O ×8 at 0.1071 0.2471 0.6670
O ×8 at 0.1845 0.9209 0.6216
Volume 139.1 Å³ per formula unit, formation energy -1151 kJ/mol
Same arrangement of atoms: Pb3H2O4

NaH15O8
Space group P2_1/c (No. 14), 96 atoms in the conventional cell
Cell: a = 7.304 Å, b = 16.183 Å, c = 6.831 Å, β = 92.59 °
Na ×4 at 0.0430 0.2584 0.0178
H ×4 at 0.6900 0.4832 0.5458
H ×4 at 0.3655 0.2213 0.7784
H ×4 at 0.3141 0.3152 0.7686
H ×4 at 0.7636 0.3237 0.7088
H ×4 at 0.7199 0.2322 0.7608
H ×4 at 0.9110 0.0910 0.0438
H ×4 at 0.1279 0.0907 0.0782
H ×4 at 0.1453 0.4399 0.0728
H ×4 at 0.0526 0.3990 0.2492
H ×4 at 0.8403 0.4359 0.0273
H ×4 at 0.7039 0.4497 0.8463
H ×4 at 0.5290 0.5722 0.3305
H ×4 at 0.6615 0.5374 0.1742
H ×4 at 0.5902 0.3874 0.1687
H ×4 at 0.6038 0.3805 0.3974
O ×4 at 0.6838 0.4294 0.6062
O ×4 at 0.2639 0.2599 0.7812
O ×4 at 0.8188 0.2726 0.7556
O ×4 at 0.0271 0.1109 0.9934
O ×4 at 0.0543 0.3991 0.1053
O ×4 at 0.7220 0.4613 0.9891
O ×4 at 0.6573 0.5744 0.2860
O ×4 at 0.5619 0.3510 0.2761
Volume 201.7 Å³ per formula unit, formation energy -2733 kJ/mol

BaSrCeFeO6
Space group F-43m (No. 216), 40 atoms in the conventional cell
Cell: a = 8.165 Å
Ba ×4 at 0.0000 0.0000 0.0000
Sr ×4 at 0.0000 0.0000 0.5000
Ce ×4 at 0.2500 0.2500 0.7500
Fe ×4 at 0.2500 0.7500 0.7500
O ×24 at 0.5178 0.2500 0.7500
Volume 136.1 Å³ per formula unit, formation energy -2706 kJ/mol
Same arrangement of atoms: NaLaVSbO6, BaSrCeBiO6, NaBaBiSnO6, SrPrCrSnO6

ZnVN2
Space group Pna2_1 (No. 33), 16 atoms in the conventional cell
Cell: a = 5.574 Å, b = 6.411 Å, c = 5.184 Å
V ×4 at 0.5790 0.3762 0.9967
Zn ×4 at 0.5867 0.8774 0.9991
N ×4 at 0.5694 0.3874 0.3586
N ×4 at 0.5980 0.8607 0.3955
Volume 46.3 Å³ per formula unit, formation energy -179 kJ/mol

Relaxed crystal structures (±0.05 eV/atom)

### Ti9S10
Space group P1 (No. 1), 57 atoms in the conventional cell
Cell: a = 9.008 Å, b = 9.032 Å, c = 11.818 Å, α = 71.07 °, β = 77.45 °, γ = 85.89 °
Ti ×1 at 0.0022 0.0168 0.9906; neighbours 6 S at 2.41–2.56 Å
Ti ×1 at 0.3546 0.9968 0.9340; neighbours 6 S at 2.34–2.62 Å
Ti ×1 at 0.9969 0.8145 0.7877; neighbours 6 S at 2.41–2.56 Å
Ti ×1 at 0.3502 0.8009 0.7437; neighbours 6 S at 2.35–2.55 Å
Ti ×1 at 0.0009 0.6184 0.5919; neighbours 6 S at 2.40–2.57 Å
Ti ×1 at 0.9916 0.9880 0.5118; neighbours 6 S at 2.40–2.61 Å
Ti ×1 at 0.3546 0.6074 0.5429; neighbours 6 S at 2.33–2.63 Å
Ti ×1 at 0.3517 0.0107 0.4392; neighbours 6 S at 2.36–2.53 Å
Ti ×1 at 0.0094 0.7888 0.3060; neighbours 6 S at 2.43–2.53 Å
Ti ×1 at 0.9990 0.4119 0.3916; neighbours 6 S at 2.42–2.53 Å
Ti ×1 at 0.3551 0.3851 0.3497; neighbours 6 S at 2.41–2.60 Å
Ti ×1 at 0.6523 0.8083 0.3512; neighbours 6 S at 2.35–2.55 Å
Ti ×1 at 0.0030 0.5831 0.1113; neighbours 6 S at 2.42–2.59 Å
Ti ×1 at 0.9989 0.2127 0.1895; neighbours 6 S at 2.42–2.54 Å
Ti ×1 at 0.3521 0.1993 0.1436; neighbours 6 S at 2.34–2.55 Å
Ti ×1 at 0.3542 0.5984 0.0414; neighbours 6 S at 2.34–2.60 Å
Ti ×1 at 0.6472 0.9982 0.0624; neighbours 6 S at 2.37–2.56 Å
Ti ×1 at 0.6526 0.6138 0.1526; neighbours 6 S at 2.34–2.56 Å
Ti ×1 at 0.0085 0.3867 0.9077; neighbours 6 S at 2.42–2.55 Å
Ti ×1 at 0.6389 0.7832 0.8680; neighbours 6 S at 2.40–2.62 Å
Ti ×1 at 0.6525 0.4075 0.9519; neighbours 6 S at 2.36–2.53 Å
Ti ×1 at 0.3537 0.1979 0.6369; neighbours 6 S at 2.37–2.55 Å
Ti ×1 at 0.6504 0.2136 0.7496; neighbours 6 S at 2.34–2.59 Å
Ti ×1 at 0.6497 0.5922 0.6629; neighbours 6 S at 2.37–2.54 Å
Ti ×1 at 0.9997 0.1858 0.7073; neighbours 6 S at 2.44–2.57 Å
Ti ×1 at 0.6401 0.4041 0.4712; neighbours 6 S at 2.36–2.63 Å
Ti ×1 at 0.6430 0.1774 0.2586; neighbours 6 S at 2.36–2.68 Å
S ×1 at 0.5180 0.9982 0.7399; neighbours 5 Ti at 2.40–2.44 Å
S ×1 at 0.8191 0.7985 0.6645; neighbours 5 Ti at 2.40–2.56 Å
S ×1 at 0.1746 0.0010 0.6359; neighbours 6 Ti at 2.41–2.52 Å
S ×1 at 0.5130 0.8107 0.5493; neighbours 5 Ti at 2.41–2.45 Å
S ×1 at 0.8259 0.6016 0.4616; neighbours 6 Ti at 2.46–2.55 Å
S ×1 at 0.1758 0.8054 0.4383; neighbours 5 Ti at 2.40–2.53 Å
S ×1 at 0.4926 0.6052 0.3481; neighbours 5 Ti at 2.37–2.44 Å
S ×1 at 0.8381 0.8017 0.1599; neighbours 6 Ti at 2.50–2.56 Å
S ×1 at 0.8198 0.4002 0.2643; neighbours 6 Ti at 2.42–2.68 Å
S ×1 at 0.1795 0.5975 0.2386; neighbours 5 Ti at 2.42–2.60 Å
S ×1 at 0.1674 0.0022 0.1364; neighbours 5 Ti at 2.48–2.62 Å
S ×1 at 0.4853 0.8021 0.0606; neighbours 5 Ti at 2.34–2.44 Å
S ×1 at 0.5090 0.3986 0.1521; neighbours 6 Ti at 2.39–2.42 Å
S ×1 at 0.8350 0.6008 0.9600; neighbours 6 Ti at 2.50–2.56 Å
S ×1 at 0.8242 0.2004 0.0602; neighbours 6 Ti at 2.44–2.53 Å
S ×1 at 0.1648 0.8013 0.9375; neighbours 6 Ti at 2.51–2.60 Å
S ×1 at 0.1780 0.3997 0.0371; neighbours 5 Ti at 2.42–2.51 Å
S ×1 at 0.4832 0.5856 0.8502; neighbours 5 Ti at 2.34–2.43 Å
S ×1 at 0.4944 0.2051 0.9461; neighbours 5 Ti at 2.39–2.46 Å
S ×1 at 0.8368 0.4015 0.7604; neighbours 6 Ti at 2.50–2.57 Å
S ×1 at 0.8205 0.9995 0.8643; neighbours 6 Ti at 2.44–2.62 Å
S ×1 at 0.1654 0.6041 0.7380; neighbours 5 Ti at 2.48–2.55 Å
S ×1 at 0.1784 0.2002 0.8343; neighbours 5 Ti at 2.41–2.52 Å
S ×1 at 0.4788 0.4020 0.6647; neighbours 5 Ti at 2.33–2.42 Å
S ×1 at 0.8335 0.2053 0.5606; neighbours 5 Ti at 2.48–2.55 Å
S ×1 at 0.1675 0.4000 0.5387; neighbours 6 Ti at 2.52–2.63 Å
S ×1 at 0.5234 0.1879 0.4548; neighbours 5 Ti at 2.36–2.45 Å
S ×1 at 0.8375 0.9993 0.3572; neighbours 5 Ti at 2.50–2.54 Å
S ×1 at 0.1655 0.2014 0.3394; neighbours 6 Ti at 2.49–2.61 Å
S ×1 at 0.4796 0.9814 0.2506; neighbours 5 Ti at 2.34–2.42 Å
Volume 295.9 Å³ per formula unit, formation energy -1.590 eV/atom

### K3NaCr2O8
Space group P-3m1 (No. 164), 14 atoms in the conventional cell
Cell: a = 5.792 Å, c = 7.468 Å
K ×1 at 0.0000 0.0000 0.5000; neighbours 12 O at 2.88–3.34 Å
K ×2 at 0.6667 0.3333 0.1593; neighbours 10 O at 2.58–3.09 Å
Na ×1 at 0.0000 0.0000 0.0000; neighbours 6 O at 2.33 Å
Cr ×2 at 0.6667 0.3333 0.7224; neighbours 4 O at 1.63–1.66 Å
O ×6 at 0.3579 0.1790 0.8009; neighbours 1 Cr at 1.66 Å, 1 Na at 2.33 Å, 4 K at 2.88–3.09 Å
O ×2 at 0.3333 0.6667 0.4956; neighbours 1 Cr at 1.63 Å, 4 K at 2.58–3.34 Å
Volume 217.0 Å³ per formula unit, formation energy -2.057 eV/atom

### Tm5Pt2Sb
Space group I4/mcm (No. 140), 32 atoms in the conventional cell
Cell: a = 7.672 Å, c = 13.059 Å
Tm ×4 at 0.5000 0.5000 0.5000; neighbours 4 Pt at 2.97 Å, 2 Sb at 3.26 Å, 8 Tm at 3.42 Å
Tm ×16 at 0.1565 0.6565 0.1392; neighbours 3 Pt at 2.88–2.90 Å, 2 Sb at 3.24 Å, 11 Tm at 3.40–4.10 Å
Sb ×4 at 0.0000 0.0000 0.2500; neighbours 10 Tm at 3.24–3.26 Å
Pt ×8 at 0.1381 0.6381 0.5000; neighbours 8 Tm at 2.88–2.97 Å, 1 Pt at 3.00 Å
Volume 192.2 Å³ per formula unit, formation energy -1.056 eV/atom

### NaZnNbP2SO12
Space group Cc (No. 9), 72 atoms in the conventional cell
Cell: a = 14.877 Å, b = 8.580 Å, c = 8.929 Å, β = 124.98 °
Na ×4 at 0.7725 0.7078 0.5332; neighbours 6 O at 2.31–2.78 Å
Nb ×4 at 0.6117 0.7485 0.0632; neighbours 6 O at 1.93–2.04 Å
Zn ×4 at 0.8935 0.7309 0.9442; neighbours 6 O at 1.96–2.23 Å
P ×4 at 0.4971 0.9578 0.2414; neighbours 4 O at 1.49–1.58 Å
P ×4 at 0.6422 0.3973 0.2495; neighbours 4 O at 1.47–1.59 Å
S ×4 at 0.8516 0.9027 0.2373; neighbours 4 O at 1.43–1.52 Å
O ×4 at 0.3314 0.3619 0.0652; neighbours 1 S at 1.43 Å, 1 Zn at 2.11 Å
O ×4 at 0.4062 0.0380 0.0730; neighbours 1 P at 1.49 Å, 1 Zn at 1.96 Å, 1 Na at 2.78 Å
O ×4 at 0.5293 0.3476 0.1077; neighbours 1 P at 1.47 Å, 1 Zn at 1.96 Å
O ×4 at 0.1621 0.1275 0.9432; neighbours 1 P at 1.59 Å, 1 Nb at 1.93 Å
O ×4 at 0.0725 0.4193 0.8959; neighbours 1 P at 1.58 Å, 1 Nb at 1.93 Å
O ×4 at 0.9584 0.1612 0.8965; neighbours 1 S at 1.50 Å, 1 Nb at 2.02 Å
O ×4 at 0.7324 0.6738 0.7451; neighbours 1 P at 1.50 Å, 1 Zn at 2.06 Å, 1 Na at 2.31 Å
O ×4 at 0.9538 0.6626 0.8041; neighbours 1 P at 1.49 Å, 1 Zn at 2.00 Å, 1 Na at 2.41 Å
O ×4 at 0.8438 0.9330 0.7552; neighbours 1 S at 1.43 Å, 1 Zn at 2.23 Å, 1 Na at 2.52 Å
O ×4 at 0.7681 0.8195 0.2553; neighbours 1 S at 1.52 Å, 1 Nb at 2.04 Å, 1 Na at 2.63 Å
O ×4 at 0.5756 0.8758 0.2020; neighbours 1 P at 1.57 Å, 1 Nb at 1.94 Å
O ×4 at 0.6477 0.5811 0.2379; neighbours 1 P at 1.59 Å, 1 Nb at 1.96 Å, 1 Na at 2.44 Å
Volume 233.5 Å³ per formula unit, formation energy -2.286 eV/atom